## Crystal structures of TeS7Cl2 (computed, machine-learned potential, ±7 meV/atom)

1) Pna2_1, 263.2 Å³ per formula unit, energy above the lowest 161 meV/atom
   Te: 2 S at 2.42–2.46 Å, 2 Cl at 2.49–2.52 Å
   S: 1 to 2 S at 2.02–2.08 Å, 0 to 1 Te at 2.42–2.46 Å
   Cl: 1 Te at 2.49–2.52 Å

2) Pnma, 257.0 Å³ per formula unit, energy above the lowest 0 meV/atom
   Te: 2 Cl at 2.41–2.54 Å, 2 S at 2.45 Å
   S: 1 to 2 S at 2.02–2.07 Å, 0 to 1 Te at 2.45 Å
   Cl: 1 Te at 2.41–2.54 Å

---

## Crystal structures of CoTeO3

1) R3m, 73.5 Å³ per formula unit, energy above the lowest 56 meV/atom
   Co: 6 O at 1.98–2.32 Å
   Te: 3 O at 1.88 Å
   O: 1 Te at 1.88 Å, 2 Co at 1.98–2.32 Å
2) Pnma, 59.4 Å³ per formula unit, energy above the lowest 0 meV/atom
   Co: 6 O at 2.08–2.27 Å
   Te: 3 O at 1.90–1.92 Å
   O: 1 Te at 1.90 Å, 2 Co at 2.08 Å
   O: 1 Te at 1.92 Å, 2 Co at 2.09–2.27 Å

---

## Crystal structures of CoTeO4

a) P2_1/c, 65.9 Å³ per formula unit, relative energy 0 meV/atom; a = 5.550 Å, b = 4.643 Å, c = 5.526 Å, β = 112.3 °
   Co (0.000, 0.500, 0.500): 6 O at 2.06–2.11 Å
   Te (0.500, 0.000, 0.500): 6 O at 1.86–1.96 Å
   O (0.823, 0.680, 0.134): 1 Te at 1.86 Å, 2 Co at 2.06 Å
   O (0.645, 0.224, 0.823): 2 Te at 1.95 Å, 1 Co at 2.11 Å
b) P2/m, 72.6 Å³ per formula unit, relative energy 150 meV/atom; a = 4.763 Å, b = 3.039 Å, c = 5.432 Å, β = 112.5 °
   Co (0.000, 0.500, 0.500): 6 O at 2.04–2.26 Å
   Te (0.000, 0.000, 0.000): 6 O at 1.87–1.99 Å
   O (0.196, 0.000, 0.760): 1 Te at 1.87 Å, 2 Co at 2.04 Å
   O (0.243, 0.500, 0.215): 2 Te at 1.99 Å, 1 Co at 2.26 Å
c) Imma, 79.5 Å³ per formula unit, relative energy 194 meV/atom; a = 5.972 Å, b = 5.998 Å, c = 8.882 Å
   Co (0.250, 0.250, 0.750): 6 O at 2.06–2.21 Å
   Te (0.500, 0.500, 0.000): 6 O at 1.87–1.99 Å
   O (0.000, 0.479, 0.711): 1 Te at 1.87 Å, 2 Co at 2.06 Å
   O (0.781, 0.250, 0.502): 2 Te at 1.99 Å, 1 Co at 2.21 Å

---

## Relaxed crystal structure (±3 kJ/mol per atom)

### Co3Te2O8
Space group P1 (No. 1), 52 atoms in the conventional cell
Cell: a = 4.896 Å, b = 12.622 Å, c = 12.725 Å, α = 60.32 °, β = 89.34 °, γ = 89.36 °
Co ×1 at 0.4436 0.9323 0.4326
Co ×1 at 0.4548 0.6379 0.9292
Co ×1 at 0.4422 0.4332 0.6379
Co ×1 at 0.4328 0.4329 0.9265
Co ×1 at 0.4358 0.9349 0.6345
Co ×1 at 0.4325 0.6359 0.4337
Co ×1 at 0.9343 0.0691 0.5679
Co ×1 at 0.9269 0.3701 0.0699
Co ×1 at 0.9363 0.5678 0.3672
Co ×1 at 0.9627 0.5675 0.0745
Co ×1 at 0.9420 0.0713 0.3629
Co ×1 at 0.9452 0.3630 0.5692
Te ×1 at 0.5145 0.7197 0.1472
Te ×1 at 0.5087 0.1375 0.7171
Te ×1 at 0.5040 0.1408 0.1391
Te ×1 at 0.0038 0.2752 0.8618
Te ×1 at 0.0081 0.8532 0.2848
Te ×1 at 0.0058 0.8665 0.8542
Te ×1 at 0.3430 0.6722 0.6663
Te ×1 at 0.8435 0.3354 0.3376
O ×1 at 0.7594 0.5853 0.2160
O ×1 at 0.7525 0.2026 0.5840
O ×1 at 0.7349 0.2068 0.2077
O ×1 at 0.2306 0.4114 0.7924
O ×1 at 0.2540 0.7878 0.4138
O ×1 at 0.2590 0.8030 0.7869
O ×1 at 0.7680 0.7191 0.3371
O ×1 at 0.7667 0.9486 0.7188
O ×1 at 0.7600 0.3173 0.9505
O ×1 at 0.7686 0.3216 0.7297
O ×1 at 0.7807 0.7326 0.9451
O ×1 at 0.7778 0.9415 0.3315
O ×1 at 0.2767 0.2726 0.6694
O ×1 at 0.2705 0.0503 0.2731
O ×1 at 0.2834 0.6787 0.0577
O ×1 at 0.2689 0.6674 0.2827
O ×1 at 0.2525 0.2674 0.0546
O ×1 at 0.2657 0.0552 0.6654
O ×1 at 0.0578 0.1902 0.4153
O ×1 at 0.0749 0.3928 0.2032
O ×1 at 0.0637 0.4122 0.4019
O ×1 at 0.5625 0.8143 0.5987
O ×1 at 0.5739 0.5973 0.7987
O ×1 at 0.5530 0.6051 0.5862
O ×1 at 0.6258 0.0497 0.4942
O ×1 at 0.6480 0.4750 0.0472
O ×1 at 0.6255 0.4938 0.4606
O ×1 at 0.1275 0.9534 0.5416
O ×1 at 0.1445 0.5226 0.9585
O ×1 at 0.1222 0.5431 0.5068
O ×1 at 0.6688 0.9921 0.9848
O ×1 at 0.4081 0.9730 0.9720
Volume 170.8 Å³ per formula unit, formation energy -1365 kJ/mol

---

## Crystal structures of Co3TeO8 (±1.9 kcal/mol)

a) P6_3mc, 120.9 Å³ per formula unit, energy above the lowest 0.0 kcal/mol; a = 5.609 Å, c = 8.872 Å
   Co (0.830, 0.660, 0.715): 6 O at 1.84–1.94 Å
   Te (0.667, 0.333, 0.993): 6 O at 1.89–2.00 Å
   O (0.837, 0.675, 0.095): 1 Te at 1.89 Å, 2 Co at 1.94 Å
   O (0.516, 0.484, 0.839): 2 Co at 1.88 Å, 1 Te at 2.00 Å
   O (0.667, 0.333, 0.609): 3 Co at 1.85 Å
   O (0.000, 0.000, 0.806): 3 Co at 1.84 Å

b) R-3m, 126.8 Å³ per formula unit, energy above the lowest 9.6 kcal/mol; a = 5.746 Å, c = 13.302 Å
   Co (0.333, 0.167, 0.667): 6 O at 1.88–1.92 Å
   Te (0.667, 0.333, 0.333): 6 O at 1.94 Å
   O (0.667, 0.333, 0.601): 3 Co at 1.88 Å
   O (0.832, 0.663, 0.927): 2 Co at 1.92 Å, 1 Te at 1.94 Å

c) R-3m, 126.5 Å³ per formula unit, energy above the lowest 9.6 kcal/mol; a = 5.747 Å, c = 13.271 Å
   Co (0.167, 0.333, 0.333): 6 O at 1.88–1.92 Å
   Te (0.333, 0.667, 0.667): 6 O at 1.94 Å
   O (0.333, 0.667, 0.934): 3 Co at 1.88 Å
   O (0.004, 0.502, 0.260): 2 Co at 1.92 Å, 1 Te at 1.94 Å

---

## Crystal structures of Li2Co3TeO8 (±7 meV/atom)

1) Cc, 136.5 Å³ per formula unit, energy above the lowest 20 meV/atom
   Li: 4 O at 1.79–1.96 Å
   Co: 6 O at 1.82–2.19 Å
   Te: 6 O at 1.91–1.97 Å
   O: 0 to 1 Te at 1.91–1.97 Å, 1 Li at 1.79–1.96 Å, 2 to 3 Co at 1.82–2.19 Å

2) C2/m, 141.0 Å³ per formula unit, energy above the lowest 0 meV/atom
   Li: 4 O at 1.91–2.17 Å
   Co: 6 O at 1.90–2.11 Å
   Te: 6 O at 1.92–1.96 Å
   O: 2 to 3 Co at 1.90–2.11 Å, 1 Li at 1.91–2.17 Å, 0 to 1 Te at 1.92–1.96 Å

3) P-1, 145.1 Å³ per formula unit, energy above the lowest 71 meV/atom
   Li: 6 O at 2.05–2.27 Å
   Co: 6 O at 1.87–2.25 Å
   Te: 6 O at 1.92–1.94 Å
   O: 2 to 3 Co at 1.87–2.25 Å, 1 to 2 Li at 2.05–2.27 Å, 0 to 1 Te at 1.92–1.94 Å

---

## Relaxed crystal structures (±5 kJ/mol per atom)

Li2Co3TeO8
Space group Cc (No. 9), 56 atoms in the conventional cell
Cell: a = 5.701 Å, b = 10.147 Å, c = 9.442 Å, β = 90.87 °
Li ×4 at 0.0050 0.6577 0.0902
Li ×4 at 0.9954 0.9910 0.0132
Co ×4 at 0.7573 0.5784 0.7856
Co ×4 at 0.2432 0.5803 0.7867
Co ×4 at 0.9984 0.8241 0.7867
Te ×4 at 0.9988 0.6799 0.5150
O ×4 at 0.7462 0.5985 0.4110
O ×4 at 0.0118 0.5250 0.6386
O ×4 at 0.0160 0.6650 0.8847
O ×4 at 0.9844 0.9917 0.7016
O ×4 at 0.2496 0.6032 0.4085
O ×4 at 0.7799 0.7490 0.6555
O ×4 at 0.2199 0.7550 0.6552
O ×4 at 0.4936 0.6572 0.9136
Volume 136.5 Å³ per formula unit, formation energy -2035 kJ/mol

Gd3SOF5
Space group Pm (No. 6), 20 atoms in the conventional cell
Cell: a = 9.395 Å, b = 3.702 Å, c = 9.445 Å, β = 119.56 °
Gd ×1 at 0.4162 0.5000 0.1329
Gd ×1 at 0.8679 0.5000 0.2720
Gd ×1 at 0.7017 0.5000 0.5847
Gd ×1 at 0.5953 0.0000 0.8949
Gd ×1 at 0.1229 0.0000 0.7145
Gd ×1 at 0.2950 0.0000 0.4039
S ×1 at 0.3296 0.5000 0.6675
S ×1 at 0.6729 0.0000 0.3380
O ×1 at 0.4359 0.5000 0.3876
O ×1 at 0.6160 0.5000 0.0513
F ×1 at 0.1577 0.5000 0.8801
F ×1 at 0.1132 0.5000 0.2746
F ×1 at 0.7256 0.5000 0.8384
F ×1 at 0.8560 0.0000 0.1180
F ×1 at 0.8790 0.0000 0.7159
F ×1 at 0.2702 0.0000 0.1487
F ×1 at 0.9532 0.5000 0.5661
F ×1 at 0.5702 0.0000 0.6260
F ×1 at 0.3773 0.0000 0.9531
F ×1 at 0.0443 0.0000 0.4320
Volume 142.8 Å³ per formula unit, formation energy -3863 kJ/mol

Fe3Te
Space group Fm-3m (No. 225), 16 atoms in the conventional cell
Cell: a = 5.990 Å
Fe ×8 at 0.2500 0.7500 0.7500
Fe ×4 at 0.0000 0.0000 0.5000
Te ×4 at 0.0000 0.0000 0.0000
Volume 53.7 Å³ per formula unit, formation energy 84 kJ/mol
Same arrangement of atoms: Cr3As, Ca3U, NaCd3, Yb3Ac

Ge3NO6
Space group I-43d (No. 220), 160 atoms in the conventional cell
Cell: a = 13.834 Å
Ge ×48 at 0.8775 0.3450 0.4177
N ×16 at 0.8565 0.6435 0.3565
O ×48 at 0.3962 0.0100 0.1058
O ×48 at 0.7908 0.4288 0.3827
Volume 165.5 Å³ per formula unit, formation energy -1173 kJ/mol

Na6BaO4
Space group P4_2/nmc (No. 137), 22 atoms in the conventional cell, origin choice 2
Cell: a = 8.015 Å, c = 5.609 Å
Ba ×2 at 0.7500 0.2500 0.7500
Na ×8 at 0.5357 0.0357 0.2500
Na ×4 at 0.2500 0.2500 0.2311
O ×8 at 0.2500 0.0182 0.4830
Volume 180.2 Å³ per formula unit, formation energy -1751 kJ/mol
Same arrangement of atoms: Li6CrS4, Li6ZnO4, Li6FeS4, Li6WN4

V32N3
Space group P2/m (No. 10), 35 atoms in the conventional cell
Cell: a = 8.710 Å, b = 2.981 Å, c = 17.387 Å, β = 90.96 °
V ×2 at 0.3893 0.5000 0.0566
V ×2 at 0.3799 0.5000 0.5585
V ×2 at 0.1230 0.0000 0.3088
V ×2 at 0.1060 0.0000 0.8056
V ×2 at 0.8884 0.5000 0.0645
V ×2 at 0.8739 0.5000 0.5620
V ×2 at 0.6182 0.0000 0.3170
V ×2 at 0.6082 0.0000 0.8122
V ×2 at 0.6327 0.5000 0.1942
V ×2 at 0.6201 0.5000 0.6870
V ×2 at 0.1302 0.0000 0.0575
V ×2 at 0.1280 0.0000 0.5555
V ×2 at 0.8535 0.5000 0.3288
V ×2 at 0.8374 0.5000 0.8261
V ×2 at 0.6584 0.0000 0.0786
V ×2 at 0.6283 0.0000 0.5645
N ×2 at 0.0081 0.5000 0.2516
N ×1 at 0.5000 0.0000 0.0000
Volume 451.4 Å³ per formula unit, formation energy -873 kJ/mol

YPdAu2
Space group I4/mmm (No. 139), 8 atoms in the conventional cell
Cell: a = 4.050 Å, c = 8.794 Å
Y ×2 at 0.5000 0.5000 0.5000
Pd ×2 at 0.0000 0.0000 0.5000
Au ×4 at 0.5000 0.0000 0.2500
Volume 72.1 Å³ per formula unit, formation energy -296 kJ/mol

SrSmFeZrO6
Space group F-43m (No. 216), 40 atoms in the conventional cell
Cell: a = 7.987 Å
Sr ×4 at 0.7500 0.2500 0.2500
Sm ×4 at 0.2500 0.2500 0.2500
Zr ×4 at 0.0000 0.0000 0.0000
Fe ×4 at 0.0000 0.0000 0.5000
O ×24 at 0.7453 0.0000 0.0000
Volume 127.4 Å³ per formula unit, formation energy -2937 kJ/mol
Same arrangement of atoms: BaSrHfNbO6, BaEuYWO6, CaEuHfNbO6, SrCrSnSbO6

---

## Relaxed crystal structure (±0.03 eV per atom)

Co3TeO8
Space group R-3m (No. 166), 36 atoms in the conventional cell
Cell: a = 5.607 Å, c = 14.337 Å
Co ×9 at 0.8333 0.1667 0.6667; neighbours 6 O at 1.85–1.92 Å
Te ×3 at 0.6667 0.3333 0.8333; neighbours 6 O at 1.95 Å
O ×18 at 0.5135 0.0270 0.7451; neighbours 2 Co at 1.92 Å, 1 Te at 1.95 Å
O ×6 at 0.0000 0.0000 0.7298; neighbours 3 Co at 1.85 Å
Volume 130.1 Å³ per formula unit, formation energy -12.62 eV per formula unit
Same arrangement of atoms: Mn3SnO8, Mn3FeO8, Co3CrO8, Co3MnO8

---

## Crystal structures of CoTe2 (±0.5 kcal/mol)

a) Pa-3, 61.8 Å³ per formula unit, relative energy 0.0 kcal/mol
   Co: 6 Te at 2.59 Å
   Te: 3 Co at 2.59 Å, 1 Te at 2.89 Å

b) P-3m1, 66.0 Å³ per formula unit, relative energy 0.5 kcal/mol
   Co: 6 Te at 2.54 Å
   Te: 3 Co at 2.54 Å

c) Pnnm, 64.5 Å³ per formula unit, relative energy 0.2 kcal/mol
   Co: 6 Te at 2.57 Å
   Te: 3 Co at 2.57 Å, 1 Te at 2.93 Å